Relaxed crystal structures (calculated, ±0.05 eV/atom)

### MgCu2Al4O8
Space group P1 (No. 1), 15 atoms in the conventional cell
Cell: a = 5.856 Å, b = 5.906 Å, c = 6.216 Å, α = 109.78 °, β = 103.46 °, γ = 113.21 °
Mg ×1 at 0.4607 0.5076 0.9447; neighbours 4 O at 1.97 Å
Al ×1 at 0.9482 0.9941 0.9341; neighbours 4 O at 1.78–1.80 Å
Al ×1 at 0.8177 0.4761 0.2919; neighbours 4 O at 1.76–1.85 Å
Al ×1 at 0.8762 0.4039 0.7803; neighbours 4 O at 1.74–1.79 Å
Al ×1 at 0.3789 0.5995 0.4550; neighbours 4 O at 1.76–1.81 Å
Cu ×1 at 0.3974 0.9842 0.2073; neighbours 2 O at 1.83 Å
Cu ×1 at 0.0905 0.0428 0.4545; neighbours 3 O at 1.95–2.19 Å
O ×1 at 0.7228 0.2942 0.4607; neighbours 2 Al at 1.74–1.77 Å, 1 Cu at 1.83 Å
O ×1 at 0.1663 0.7414 0.4326; neighbours 2 Al at 1.76 Å, 1 Cu at 1.97 Å
O ×1 at 0.5901 0.7297 0.7770; neighbours 2 Al at 1.78 Å, 1 Mg at 1.97 Å
O ×1 at 0.6089 0.6428 0.3107; neighbours 2 Al at 1.77–1.85 Å, 1 Mg at 1.97 Å
O ×1 at 0.6909 0.3380 0.9571; neighbours 2 Al at 1.75–1.79 Å, 1 Mg at 1.97 Å
O ×1 at 0.0653 0.2323 0.8113; neighbours 2 Al at 1.79 Å, 1 Mg at 1.98 Å, 1 Cu at 2.19 Å
O ×1 at 0.0914 0.2411 0.2603; neighbours 2 Al at 1.78–1.81 Å, 1 Cu at 1.95 Å
O ×1 at 0.0829 0.7692 0.9105; neighbours 2 Al at 1.75–1.78 Å, 1 Cu at 1.84 Å
Volume 168.4 Å³ per formula unit, formation energy −2.670 eV/atom

### MgCu2Al2O6
Space group Cm (No. 8), 22 atoms in the conventional cell
Cell: a = 5.183 Å, b = 3.167 Å, c = 13.570 Å, β = 91.64 °
Mg ×2 at 0.6901 0.5000 0.6076; neighbours 5 O at 1.90–2.55 Å
Al ×2 at 0.5129 0.0000 0.4196; neighbours 5 O at 1.77–1.92 Å
Al ×2 at 0.3538 0.0000 0.0154; neighbours 6 O at 1.95–2.03 Å
Cu ×2 at 0.5441 0.0000 0.8099; neighbours 4 O at 1.89–1.98 Å
Cu ×2 at 0.6649 0.5000 0.2210; neighbours 4 O at 1.90–1.98 Å
O ×2 at 0.6708 0.5000 0.4195; neighbours 3 Al at 1.77 Å, 1 Mg at 2.55 Å
O ×2 at 0.6809 0.0000 0.9475; neighbours 3 Al at 1.95–2.03 Å, 1 Cu at 1.98 Å
O ×2 at 0.5298 0.0000 0.5589; neighbours 1 Al at 1.89 Å, 3 Mg at 1.90 Å
O ×2 at 0.5269 0.5000 0.0835; neighbours 3 Al at 1.95–2.03 Å, 1 Cu at 1.98 Å
O ×2 at 0.5037 0.0000 0.2781; neighbours 3 Cu at 1.90–1.96 Å, 1 Al at 1.92 Å
O ×2 at 0.7071 0.5000 0.7522; neighbours 3 Cu at 1.89–1.97 Å, 1 Mg at 1.96 Å
Volume 111.3 Å³ per formula unit, formation energy −2.242 eV/atom

### MgCuAlW2O8
Space group P1 (No. 1), 13 atoms in the conventional cell
Cell: a = 5.010 Å, b = 5.360 Å, c = 5.690 Å, α = 73.78 °, β = 88.23 °, γ = 66.10 °
Mg ×1 at 0.0806 0.9811 0.0905; neighbours 6 O at 1.94–2.55 Å
Al ×1 at 0.5307 0.0816 0.3172; neighbours 6 O at 1.83–2.12 Å
Cu ×1 at 0.9383 0.3119 0.5059; neighbours 3 O at 1.89–1.99 Å
W ×1 at 0.2419 0.5898 0.6738; neighbours 6 O at 1.85–2.07 Å, 1 W at 2.64 Å
W ×1 at 0.7932 0.5902 0.9291; neighbours 6 O at 1.84–2.10 Å, 1 W at 2.64 Å
O ×1 at 0.3200 0.8634 0.3965; neighbours 1 Al at 1.83 Å, 1 Mg at 1.94 Å, 1 W at 1.98 Å
O ×1 at 0.3026 0.3461 0.4825; neighbours 1 W at 1.85 Å, 1 Al at 1.89 Å, 1 Cu at 1.90 Å
O ×1 at 0.3341 0.7870 0.8722; neighbours 2 W at 1.92–2.10 Å, 1 Mg at 1.95 Å
O ×1 at 0.2194 0.3177 0.0054; neighbours 2 W at 2.01–2.07 Å, 1 Mg at 2.12 Å, 1 Al at 2.12 Å
O ×1 at 0.7639 0.8335 0.1112; neighbours 1 W at 1.84 Å, 1 Al at 2.01 Å, 1 Mg at 2.03 Å
O ×1 at 0.7528 0.2873 0.2134; neighbours 1 Al at 1.84 Å, 1 Cu at 1.99 Å, 1 W at 2.02 Å, 1 Mg at 2.06 Å
O ×1 at 0.6884 0.3757 0.7592; neighbours 1 Cu at 1.89 Å, 2 W at 1.92–2.06 Å, 1 Mg at 2.55 Å
O ×1 at 0.8133 0.8516 0.5957; neighbours 1 Al at 1.92 Å, 2 W at 2.01–2.05 Å
Volume 133.5 Å³ per formula unit, formation energy −2.289 eV/atom

### MgCuAlW2O8
Space group P1 (No. 1), 13 atoms in the conventional cell
Cell: a = 5.166 Å, b = 5.288 Å, c = 5.745 Å, α = 73.31 °, β = 88.77 °, γ = 64.46 °
Mg ×1 at 0.1733 0.7225 0.1624; neighbours 5 O at 1.94–2.24 Å
Al ×1 at 0.5728 0.0391 0.3328; neighbours 5 O at 1.84–1.92 Å
Cu ×1 at 0.9961 0.2256 0.4982; neighbours 5 O at 1.91–2.44 Å
W ×1 at 0.3362 0.5552 0.6870; neighbours 6 O at 1.88–2.32 Å, 1 W at 2.61 Å
W ×1 at 0.7346 0.5979 0.9224; neighbours 6 O at 1.85–2.15 Å, 1 W at 2.61 Å
O ×1 at 0.3207 0.8626 0.3946; neighbours 1 Al at 1.88 Å, 1 W at 1.95 Å, 1 Mg at 2.00 Å, 1 Cu at 2.17 Å
O ×1 at 0.3172 0.3468 0.4565; neighbours 1 Al at 1.92 Å, 1 W at 1.98 Å, 1 Cu at 2.01 Å, 1 Mg at 2.05 Å
O ×1 at 0.3240 0.8535 0.8578; neighbours 2 W at 1.93–2.06 Å, 1 Mg at 1.96 Å, 1 Cu at 2.44 Å
O ×1 at 0.1989 0.3979 0.9720; neighbours 2 W at 1.88–2.15 Å, 1 Mg at 2.24 Å
O ×1 at 0.7635 0.8313 0.1248; neighbours 1 Al at 1.84 Å, 1 Mg at 1.94 Å, 1 W at 1.97 Å
O ×1 at 0.7218 0.3146 0.1935; neighbours 1 W at 1.85 Å, 1 Al at 1.90 Å, 1 Cu at 2.09 Å
O ×1 at 0.7384 0.3180 0.7373; neighbours 2 W at 1.88–2.05 Å, 1 Cu at 1.91 Å
O ×1 at 0.8358 0.7978 0.6135; neighbours 1 Al at 1.87 Å, 2 W at 1.97–2.32 Å
Volume 134.7 Å³ per formula unit, formation energy −2.237 eV/atom

### Mn6Cu2Al31
Space group Cmcm (No. 63), 156 atoms in the conventional cell
Cell: a = 7.778 Å, b = 23.700 Å, c = 12.486 Å
Mn ×8 at 0.5000 0.1424 0.5517; neighbours 12 Al at 2.48–3.01 Å
Mn ×8 at 0.0000 0.0894 0.0749; neighbours 11 Al at 2.48–3.26 Å
Mn ×4 at 0.0000 0.4613 0.7500; neighbours 12 Al at 2.45–2.83 Å
Mn ×4 at 0.0000 0.0820 0.7500; neighbours 9 Al at 2.38–2.50 Å
Al ×4 at 0.5000 0.3084 0.7500; neighbours 2 Cu at 2.63 Å, 10 Al at 2.74–2.99 Å, 2 Mn at 3.26 Å
Al ×16 at 0.3169 0.2182 0.6281; neighbours 1 Cu at 2.47 Å, 1 Mn at 2.48 Å, 9 Al at 2.71–2.99 Å
Al ×16 at 0.1948 0.4473 0.5684; neighbours 3 Mn at 2.53–3.01 Å, 8 Al at 2.65–2.95 Å
Al ×8 at 0.0000 0.0145 0.5965; neighbours 3 Mn at 2.48–2.78 Å, 7 Al at 2.51–2.88 Å
Al ×8 at 0.0000 0.2577 0.5537; neighbours 1 Mn at 2.71 Å, 10 Al at 2.74–2.98 Å, 2 Cu at 2.86 Å
Al ×8 at 0.2460 0.0223 0.7500; neighbours 2 Mn at 2.38–2.45 Å, 9 Al at 2.69–2.92 Å
Al ×16 at 0.1851 0.1109 0.6031; neighbours 3 Mn at 2.43–2.70 Å, 8 Al at 2.57–2.97 Å
Al ×8 at 0.3261 0.4088 0.7500; neighbours 3 Mn at 2.57–2.83 Å, 9 Al at 2.65–3.02 Å
Al ×4 at 0.5000 0.1350 0.7500; neighbours 2 Mn at 2.48 Å, 6 Al at 2.86 Å
Al ×8 at 0.5000 0.0403 0.6080; neighbours 2 Mn at 2.52–2.58 Å, 9 Al at 2.69–2.97 Å
Al ×8 at 0.0000 0.3647 0.6497; neighbours 8 Al at 2.50–3.02 Å, 2 Mn at 2.52–2.61 Å, 2 Cu at 2.63 Å
Al ×16 at 0.3038 0.3279 0.5664; neighbours 2 Mn at 2.48–2.87 Å, 9 Al at 2.57–2.99 Å, 1 Cu at 2.72 Å
Al ×4 at 0.0000 0.1864 0.7500; neighbours 1 Mn at 2.47 Å, 2 Cu at 2.68 Å, 10 Al at 2.94–2.99 Å
Cu ×8 at 0.1698 0.2846 0.7500; neighbours 10 Al at 2.47–2.86 Å, 1 Cu at 2.64 Å
Volume 575.4 Å³ per formula unit, formation energy −0.147 eV/atom

### Mn2CuAl2
Space group I4mm (No. 107), 10 atoms in the conventional cell
Cell: a = 3.069 Å, c = 14.134 Å
Mn ×2 at 0.5000 0.5000 0.7002; neighbours 5 Al at 2.52–2.93 Å, 8 Mn at 2.57–3.07 Å, 1 Cu at 2.86 Å
Mn ×2 at 0.0000 0.0000 0.6030; neighbours 8 Mn at 2.57–3.07 Å, 4 Cu at 2.63 Å, 2 Al at 2.66–2.76 Å
Al ×2 at 0.5000 0.5000 0.9076; neighbours 4 Cu at 2.52 Å, 4 Al at 2.72 Å, 2 Mn at 2.76–2.93 Å
Al ×2 at 0.0000 0.0000 0.7915; neighbours 5 Mn at 2.52–2.66 Å, 4 Al at 2.72 Å, 1 Cu at 2.92 Å
Cu ×2 at 0.0000 0.0000 0.9978; neighbours 5 Al at 2.52–2.92 Å, 5 Mn at 2.63–2.86 Å, 4 Cu at 3.07 Å
Volume 66.6 Å³ per formula unit, formation energy −0.078 eV/atom

### Cu3Mn4AlO12
Space group P1 (No. 1), 20 atoms in the conventional cell
Cell: a = 6.133 Å, b = 6.197 Å, c = 6.269 Å, α = 109.74 °, β = 108.64 °, γ = 108.12 °
Mn ×1 at 0.9860 0.4956 0.9896; neighbours 6 O at 1.86–1.97 Å
Mn ×1 at 0.9949 0.9906 0.5060; neighbours 6 O at 1.85–1.98 Å
Mn ×1 at 0.4979 0.9943 0.9851; neighbours 6 O at 1.86–2.00 Å
Mn ×1 at 0.5285 0.5298 0.5263; neighbours 6 O at 1.82–2.02 Å
Al ×1 at 0.1274 0.1112 0.1564; neighbours 5 O at 1.82–2.06 Å
Cu ×1 at 0.0004 0.4885 0.4859; neighbours 4 O at 1.92–2.02 Å
Cu ×1 at 0.4905 0.4897 0.9980; neighbours 4 O at 1.94–1.96 Å
Cu ×1 at 0.4904 0.0007 0.4940; neighbours 4 O at 1.89–2.04 Å
O ×1 at 0.6849 0.1813 0.8687; neighbours 2 Mn at 1.86–1.91 Å, 1 Cu at 1.95 Å
O ×1 at 0.2587 0.8420 0.1082; neighbours 2 Mn at 1.96–2.00 Å, 1 Cu at 2.04 Å, 1 Al at 2.04 Å
O ×1 at 0.3012 0.1918 0.4899; neighbours 1 Al at 1.82 Å, 1 Cu at 1.90 Å, 2 Mn at 1.96–2.01 Å
O ×1 at 0.5017 0.6862 0.8151; neighbours 2 Mn at 1.83–1.86 Å, 1 Cu at 1.94 Å
O ×1 at 0.8129 0.4960 0.6794; neighbours 2 Mn at 1.82–1.90 Å, 1 Cu at 1.92 Å
O ×1 at 0.1828 0.8683 0.6824; neighbours 2 Mn at 1.85–1.91 Å, 1 Cu at 1.96 Å
O ×1 at 0.1125 0.2921 0.8141; neighbours 2 Mn at 1.89 Å, 1 Cu at 1.94 Å
O ×1 at 0.1799 0.4611 0.2827; neighbours 1 Al at 1.92 Å, 1 Cu at 1.93 Å, 2 Mn at 1.97–2.00 Å
O ×1 at 0.6821 0.8148 0.4950; neighbours 2 Mn at 1.83–1.85 Å, 1 Cu at 1.89 Å
O ×1 at 0.4581 0.2842 0.1755; neighbours 1 Al at 1.92 Å, 2 Mn at 1.93–2.02 Å, 1 Cu at 1.96 Å
O ×1 at 0.8403 0.1014 0.2611; neighbours 2 Mn at 1.97 Å, 1 Cu at 2.02 Å, 1 Al at 2.06 Å
O ×1 at 0.8689 0.6806 0.1866; neighbours 2 Mn at 1.86–1.95 Å, 1 Cu at 1.94 Å
Volume 187.6 Å³ per formula unit, formation energy −1.609 eV/atom

### MnPdCuAl
Space group F-43m (No. 216), 16 atoms in the conventional cell
Cell: a = 6.054 Å
Mn ×4 at 0.5000 0.0000 0.0000; neighbours 4 Pd at 2.62 Å, 4 Cu at 2.62 Å, 6 Al at 3.03 Å
Al ×4 at 0.0000 0.5000 0.5000; neighbours 4 Pd at 2.62 Å, 4 Cu at 2.62 Å, 6 Mn at 3.03 Å
Cu ×4 at 0.7500 0.2500 0.2500; neighbours 4 Al at 2.62 Å, 4 Mn at 2.62 Å, 6 Pd at 3.03 Å
Pd ×4 at 0.7500 0.7500 0.2500; neighbours 4 Al at 2.62 Å, 4 Mn at 2.62 Å, 6 Cu at 3.03 Å
Volume 55.5 Å³ per formula unit, formation energy −0.442 eV/atom
Same arrangement of atoms: VFeCoGa, LiMgAuSn, VFeCoSb, VFeCoGe